Relaxed crystal structures (calculated, ±3 kJ/mol per atom)

### CuCl2
Space group P4/mmm (No. 123), 3 atoms in the conventional cell
Cell: a = 4.472 Å, c = 3.856 Å
Cu ×1 at 0.0000 0.0000 0.0000
Cl ×2 at 0.5000 0.0000 0.0000
Volume 77.1 Å³ per formula unit, formation energy -113 kJ/mol

### CuCl4
Space group P-1 (No. 2), 5 atoms in the conventional cell
Cell: a = 3.795 Å, b = 5.144 Å, c = 6.267 Å, α = 98.67 °, β = 96.43 °, γ = 111.21 °
Cu ×1 at 0.0000 0.0000 0.0000
Cl ×2 at 0.6191 0.8727 0.2466
Cl ×2 at 0.1277 0.3847 0.2551
Volume 110.9 Å³ per formula unit, formation energy -107 kJ/mol

* * *

Relaxed crystal structures (±0.03 eV per atom)

### CuDyTe2ClO6
Space group P2_1/c (No. 14), 44 atoms in the conventional cell
Cell: a = 5.380 Å, b = 14.931 Å, c = 9.042 Å, β = 98.77 °
Dy ×4 at 0.7553 0.9127 0.5279; neighbours 8 O at 2.30–2.52 Å
Cu ×4 at 0.2283 0.2774 0.6687; neighbours 4 O at 1.91–2.01 Å, 1 Cl at 2.63 Å
Te ×4 at 0.2510 0.6531 0.7812; neighbours 3 O at 1.87 Å
Te ×4 at 0.7268 0.4122 0.7026; neighbours 3 O at 1.86–1.89 Å
Cl ×4 at 0.7753 0.8924 0.0523; neighbours 1 Cu at 2.63 Å
O ×4 at 0.5303 0.6394 0.2082; neighbours 1 Te at 1.87 Å, 1 Cu at 2.01 Å, 1 Dy at 2.31 Å
O ×4 at 0.1299 0.9836 0.6383; neighbours 1 Te at 1.86 Å, 2 Dy at 2.31–2.36 Å
O ×4 at 0.3752 0.5450 0.8697; neighbours 1 Te at 1.88 Å, 2 Dy at 2.34–2.39 Å
O ×4 at 0.0007 0.6757 0.8995; neighbours 1 Te at 1.87 Å, 1 Cu at 1.99 Å, 1 Dy at 2.30 Å
O ×4 at 0.4874 0.2879 0.0928; neighbours 1 Te at 1.89 Å, 1 Cu at 1.91 Å, 1 Dy at 2.43 Å
O ×4 at 0.9719 0.3249 0.7724; neighbours 1 Te at 1.89 Å, 1 Cu at 1.92 Å, 1 Dy at 2.52 Å
Volume 179.5 Å³ per formula unit, formation energy -19.75 eV per formula unit

### Rb2CuDyCl6
Space group Fm-3m (No. 225), 40 atoms in the conventional cell
Cell: a = 10.259 Å
Rb ×8 at 0.2500 0.2500 0.7500; neighbours 12 Cl at 3.63 Å
Dy ×4 at 0.0000 0.0000 0.0000; neighbours 6 Cl at 2.61 Å
Cu ×4 at 0.0000 0.5000 0.0000; neighbours 6 Cl at 2.52 Å
Cl ×24 at 0.7540 0.5000 0.0000; neighbours 1 Cu at 2.52 Å, 1 Dy at 2.61 Å, 4 Rb at 3.63 Å
Volume 269.9 Å³ per formula unit, formation energy -21.29 eV per formula unit
Same arrangement of atoms: Ba2PrPaO6, Pb2YbTaO6, Ba2DyUO6, Sr2GdVO6